Crystal structure (computed, ±3 kJ/mol per atom)

### VOF3
Space group Pc (No. 7), 20 atoms in the conventional cell
Cell: a = 5.975 Å, b = 5.048 Å, c = 9.752 Å, β = 91.44 °
V ×2 at 0.9971 0.8866 0.1307; neighbours 1 O at 1.57 Å, 3 F at 1.72 Å
V ×2 at 0.5020 0.5135 0.8742; neighbours 1 O at 1.57 Å, 3 F at 1.72 Å
O ×2 at 0.2124 0.0330 0.1854; neighbours 1 V at 1.57 Å
O ×2 at 0.7177 0.6224 0.4357; neighbours 1 V at 1.57 Å
F ×2 at 0.5111 0.8398 0.9267; neighbours 1 V at 1.73 Å
F ×2 at 0.7668 0.0532 0.1893; neighbours 1 V at 1.72 Å
F ×2 at 0.0062 0.8791 0.9541; neighbours 1 V at 1.73 Å
F ×2 at 0.5048 0.5366 0.1986; neighbours 1 V at 1.73 Å
F ×2 at 0.0079 0.4326 0.6944; neighbours 1 V at 1.73 Å
F ×2 at 0.2736 0.6394 0.4430; neighbours 1 V at 1.72 Å
Volume 73.5 Å³ per formula unit, formation energy -1262 kJ/mol